## Crystal structure (calculated, ±0.7 kcal/mol per atom)

LiMnP2O7
Space group P2_1/c (No. 14), 44 atoms in the conventional cell
Cell: a = 5.041 Å, b = 13.770 Å, c = 9.277 Å, β = 120.14 °
Li ×4 at 0.0603 0.6353 0.1203; neighbours 4 O at 1.83–2.25 Å
Mn ×4 at 0.9717 0.8270 0.2254; neighbours 5 O at 1.89–2.12 Å
P ×4 at 0.7204 0.3233 0.4933; neighbours 4 O at 1.50–1.59 Å
P ×4 at 0.4893 0.0466 0.7313; neighbours 4 O at 1.47–1.64 Å
O ×4 at 0.0525 0.6841 0.3244; neighbours 1 P at 1.50 Å, 1 Li at 2.03 Å, 1 Mn at 2.12 Å
O ×4 at 0.6691 0.0665 0.9324; neighbours 2 P at 1.59–1.64 Å
O ×4 at 0.1612 0.7275 0.6105; neighbours 1 P at 1.53 Å, 1 Mn at 1.91 Å, 1 Li at 1.97 Å
O ×4 at 0.6029 0.4443 0.7974; neighbours 1 P at 1.47 Å, 1 Li at 1.83 Å
O ×4 at 0.7821 0.8802 0.3409; neighbours 1 P at 1.55 Å, 1 Mn at 1.90 Å, 1 Li at 2.25 Å
O ×4 at 0.7174 0.0773 0.6766; neighbours 1 P at 1.53 Å, 1 Mn at 1.89 Å
O ×4 at 0.4093 0.2835 0.4526; neighbours 1 P at 1.52 Å, 1 Mn at 1.89 Å
Volume 139.2 Å³ per formula unit, formation energy -609 kcal/mol